# Crystal structures (calculated, ±0.05 eV/atom)

CuH16C4N10O2
Space group Pbca (No. 61), 132 atoms in the conventional cell
Cell: a = 6.811 Å, b = 7.051 Å, c = 22.323 Å
Cu ×4 at 0.0000 0.5000 0.0000
H ×8 at 0.1539 0.5549 0.7835
H ×8 at 0.0945 0.5452 0.6399
H ×8 at 0.1680 0.5787 0.5675
H ×8 at 0.7569 0.6363 0.1789
H ×8 at 0.8619 0.6944 0.0882
H ×8 at 0.3792 0.6496 0.0012
H ×8 at 0.3046 0.7333 0.6921
H ×8 at 0.0895 0.6976 0.2048
C ×8 at 0.5806 0.5415 0.6284
C ×8 at 0.4546 0.6797 0.0848
N ×8 at 0.4194 0.4931 0.0962
N ×8 at 0.8665 0.5388 0.1824
N ×8 at 0.9107 0.5614 0.0795
N ×8 at 0.5192 0.7230 0.6331
N ×8 at 0.4275 0.7505 0.5304
O ×8 at 0.1816 0.6988 0.7117
Volume 268.0 Å³ per formula unit, formation energy -0.292 eV/atom

CuH12C4N6O6
Space group P-4n2 (No. 118), 116 atoms in the conventional cell
Cell: a = 8.989 Å, c = 12.463 Å
Cu ×2 at 0.5000 0.0000 0.7500
Cu ×2 at 0.0000 0.0000 0.0000
H ×8 at 0.1868 0.3232 0.5424
H ×8 at 0.9732 0.8792 0.7541
H ×8 at 0.9866 0.6394 0.4822
H ×8 at 0.3068 0.3086 0.1867
H ×8 at 0.1895 0.1462 0.6805
H ×8 at 0.3193 0.2038 0.4186
C ×8 at 0.2518 0.9951 0.3761
C ×8 at 0.4559 0.2430 0.6187
N ×8 at 0.6418 0.7554 0.1314
N ×8 at 0.0740 0.3259 0.5464
N ×8 at 0.0828 0.1756 0.6963
O ×8 at 0.6853 0.4001 0.4628
O ×8 at 0.3875 0.1019 0.8624
O ×8 at 0.7966 0.0573 0.8241
Volume 251.7 Å³ per formula unit, formation energy -0.646 eV/atom

CuH10C2N4O10
Space group Pbca (No. 61), 108 atoms in the conventional cell
Cell: a = 6.865 Å, b = 17.436 Å, c = 7.876 Å
Cu ×4 at 0.0000 0.0000 0.5000
H ×8 at 0.8424 0.0452 0.9147
H ×8 at 0.7365 0.2696 0.7564
H ×8 at 0.3576 0.3239 0.8997
H ×8 at 0.8461 0.4657 0.6141
H ×8 at 0.3046 0.1451 0.0334
C ×8 at 0.3558 0.3675 0.6609
N ×8 at 0.1853 0.6833 0.2774
N ×8 at 0.0283 0.3526 0.2565
O ×8 at 0.9374 0.4150 0.2296
O ×8 at 0.5526 0.5711 0.3087
O ×8 at 0.6052 0.1815 0.8644
O ×8 at 0.2170 0.5170 0.4905
O ×8 at 0.0381 0.3266 0.4029
Volume 235.7 Å³ per formula unit, formation energy -0.637 eV/atom

CuH11C6NO5
Space group C2/c (No. 15), 192 atoms in the conventional cell
Cell: a = 15.382 Å, b = 9.512 Å, c = 14.328 Å, β = 120.06 °
Cu ×8 at 0.9163 0.6550 0.2515
H ×8 at 0.7452 0.8506 0.1491
H ×8 at 0.6347 0.8877 0.1522
H ×8 at 0.3365 0.7937 0.0230
H ×8 at 0.4517 0.7914 0.0200
H ×8 at 0.3561 0.9091 0.9392
H ×8 at 0.9082 0.0581 0.0629
H ×8 at 0.8040 0.9539 0.9745
H ×8 at 0.9176 0.9497 0.9688
H ×8 at 0.5975 0.5630 0.2168
H ×8 at 0.5679 0.7431 0.2247
H ×8 at 0.6640 0.6540 0.3393
C ×8 at 0.9265 0.8432 0.1051
C ×8 at 0.9338 0.4664 0.1047
C ×8 at 0.3927 0.8570 0.0174
C ×8 at 0.7065 0.7059 0.2244
C ×8 at 0.8856 0.9572 0.0211
C ×8 at 0.6277 0.6657 0.2522
N ×8 at 0.6910 0.8207 0.1654
O ×8 at 0.0097 0.7893 0.1283
O ×8 at 0.0261 0.4977 0.1466
O ×8 at 0.8741 0.5211 0.1301
O ×8 at 0.8753 0.8116 0.1492
O ×8 at 0.7816 0.6294 0.2558
Volume 226.8 Å³ per formula unit, formation energy -0.584 eV/atom